## Crystal structures of Ca2ZnPb (calculated, machine-learned potential, ±3 kJ/mol)

a) Fm-3m, 108.3 Å³ per formula unit, relative energy 0.0 kJ/mol
   Ca: 4 Pb at 3.28 Å, 4 Zn at 3.28 Å, 6 Ca at 3.78 Å
   Zn: 8 Ca at 3.28 Å
   Pb: 8 Ca at 3.28 Å
b) Cm, 127.3 Å³ per formula unit, relative energy 107.7 kJ/mol
   Ca: 3 Zn at 2.83 Å, 3 Pb at 3.30 Å, 3 Ca at 3.95 Å
   Ca: 2 Zn at 3.02–3.23 Å, 3 Pb at 3.28 Å, 3 Ca at 3.95 Å
   Zn: 5 Ca at 2.83–3.23 Å, 3 Pb at 3.08–3.10 Å
   Pb: 3 Zn at 3.08–3.10 Å, 6 Ca at 3.28–3.30 Å

* * *

## Crystal structures of Ca2Zr5Ti2O16 (±4 kcal/mol)

1) Pbca, 290.4 Å³ per formula unit, relative energy 0.0 kcal/mol
   Ca: 8 O at 2.31–2.60 Å
   Zr: 7 to 8 O at 2.06–2.90 Å
   Ti: 6 O at 1.84–2.08 Å
   O: 0 to 2 Ti at 1.84–2.08 Å, 0 to 3 Zr at 2.06–2.90 Å, 0 to 2 Ca at 2.31–2.60 Å

2) Iba2, 289.9 Å³ per formula unit, relative energy 0.8 kcal/mol
   Ca: 8 O at 2.31–2.59 Å
   Zr: 7 to 8 O at 2.06–2.82 Å
   Ti: 6 O at 1.83–2.09 Å
   O: 0 to 3 Zr at 2.06–2.82 Å, 0 to 2 Ca at 2.31–2.59 Å, 0 to 2 Ti at 1.83–2.09 Å

* * *

## Crystal structures of Ca3B2N4 (±1.4 kcal/mol)

A) Cmce, 129.5 Å³ per formula unit, relative energy 0.0 kcal/mol; a = 10.184 Å, b = 7.300 Å, c = 20.904 Å
   Ca: 6 N at 2.33–2.71 Å
   B: 2 N at 1.33 Å
   N: 1 B at 1.33 Å, 4 to 5 Ca at 2.33–2.71 Å
B) Pnnm, 129.9 Å³ per formula unit, relative energy 0.7 kcal/mol; a = 7.347 Å, b = 10.422 Å, c = 10.183 Å
   Ca: 6 N at 2.32–2.73 Å
   B: 2 N at 1.33 Å
   N: 1 B at 1.33 Å, 4 to 5 Ca at 2.32–2.73 Å

* * *

## Crystal structures of Ca3Be2H10P4O20 (±6 kcal/mol)

a) P-1, 378.0 Å³ per formula unit, relative energy 0.0 kcal/mol; a = 7.023 Å, b = 7.284 Å, c = 7.646 Å, α = 101.7 °, β = 94.8 °, γ = 96.8 °
   Ca: 8 O at 2.30–3.04 Å
   Be: 4 O at 1.60–1.63 Å
   P: 4 O at 1.52–1.57 Å
   H: 1 O at 0.98 Å
   O: 0 to 1 P at 1.52–1.57 Å, 0 to 3 Ca at 2.30–3.04 Å, 0 to 2 H at 0.98 Å, 0 to 1 Be at 1.60–1.63 Å

b) P2_1/c, 381.4 Å³ per formula unit, relative energy 0.1 kcal/mol; a = 7.028 Å, b = 14.964 Å, c = 7.297 Å, β = 96.3 °
   Ca: 8 O at 2.27–3.11 Å
   Be: 4 O at 1.59–1.63 Å
   P: 4 O at 1.52–1.57 Å
   H: 1 O at 0.97–0.99 Å
   O: 0 to 2 H at 0.97–0.99 Å, 0 to 3 Ca at 2.27–3.11 Å, 0 to 1 P at 1.52–1.57 Å, 0 to 1 Be at 1.59–1.63 Å